## Polymorphs of Cs2PtF6 (computed, machine-learned potential, ±6 kJ/mol)

A) Fm-3m, 177.3 Å³ per formula unit, energy above the lowest 7.1 kJ/mol; a = 8.919 Å
   Cs (0.250, 0.250, 0.250): 12 F at 3.17 Å
   Pt (0.000, 0.000, 0.500): 6 F at 1.93 Å
   F (0.000, 0.283, 0.000): 1 Pt at 1.93 Å, 4 Cs at 3.17 Å

B) P-3m1, 162.0 Å³ per formula unit, energy above the lowest 0.0 kJ/mol; a = 6.164 Å, c = 4.922 Å
   Cs (0.333, 0.667, 0.205): 12 F at 3.09–3.18 Å
   Pt (0.000, 0.000, 0.500): 6 F at 1.94 Å
   F (0.848, 0.152, 0.284): 1 Pt at 1.94 Å, 4 Cs at 3.09–3.18 Å